Relaxed crystal structure (computed, ±3 kJ/mol per atom)

ZnI2
Space group I4_1/acd (No. 142), 96 atoms in the conventional cell, origin choice 2
Cell: a = 12.101 Å, c = 23.572 Å
Zn ×32 at 0.8746 0.3649 0.4371; neighbours 4 I at 2.61–2.63 Å
I ×32 at 0.0085 0.0028 0.1244; neighbours 2 Zn at 2.61–2.62 Å
I ×16 at 0.7564 0.0000 0.2500; neighbours 2 Zn at 2.63 Å
I ×16 at 0.5000 0.2500 0.2551; neighbours 2 Zn at 2.61 Å
Volume 107.9 Å³ per formula unit, formation energy -217 kJ/mol